## Relaxed crystal structures (calculated, ±1.2 kcal/mol per atom)

### La3Ga
Space group Pm-3m (No. 221), 4 atoms in the conventional cell
Cell: a = 4.920 Å
La ×3 at 0.5000 0.0000 0.0000; neighbours 4 Ga at 3.48 Å, 14 La at 3.48–4.92 Å
Ga ×1 at 0.5000 0.5000 0.5000; neighbours 12 La at 3.48 Å
Volume 119.1 Å³ per formula unit, formation energy -25 kcal/mol

### LaGa2
Space group P6/mmm (No. 191), 3 atoms in the conventional cell
Cell: a = 4.288 Å, c = 4.409 Å
La ×1 at 0.0000 0.0000 0.0000; neighbours 12 Ga at 3.31 Å, 8 La at 4.29–4.41 Å
Ga ×2 at 0.3333 0.6667 0.5000; neighbours 3 Ga at 2.48 Å, 6 La at 3.31 Å
Volume 70.2 Å³ per formula unit, formation energy -56 kcal/mol

### La3Lu2Ga3O12
Space group Ia-3d (No. 230), 160 atoms in the conventional cell
Cell: a = 12.997 Å
La ×24 at 0.6250 0.5000 0.7500; neighbours 8 O at 2.49–2.58 Å
Lu ×16 at 0.0000 0.0000 0.0000; neighbours 6 O at 2.20 Å
Ga ×24 at 0.3750 0.0000 0.2500; neighbours 4 O at 1.86 Å
O ×96 at 0.0936 0.1937 0.2821; neighbours 1 Ga at 1.86 Å, 1 Lu at 2.20 Å, 2 La at 2.49–2.58 Å
Volume 274.4 Å³ per formula unit, formation energy -1540 kcal/mol

### Mg6LaGa
Space group Pm (No. 6), 8 atoms in the conventional cell
Cell: a = 6.361 Å, b = 4.839 Å, c = 6.569 Å, β = 108.21 °
La ×1 at 0.3522 0.5000 0.0859; neighbours 2 Ga at 3.17 Å, 12 Mg at 3.19–4.24 Å, 2 La at 4.84 Å
Mg ×1 at 0.8473 0.5000 0.6925; neighbours 2 Ga at 2.90 Å, 8 Mg at 3.05–3.37 Å, 2 La at 3.44–4.24 Å
Mg ×1 at 0.3335 0.5000 0.5893; neighbours 7 Mg at 2.99–3.39 Å, 2 La at 3.23–3.35 Å
Mg ×1 at 0.8791 0.5000 0.2082; neighbours 9 Mg at 2.94–3.33 Å, 2 La at 3.19–3.35 Å
Mg ×1 at 0.6728 0.0000 0.4063; neighbours 8 Mg at 3.05–3.29 Å, 1 Ga at 3.13 Å, 2 La at 3.43 Å
Mg ×1 at 0.1536 0.0000 0.3233; neighbours 7 Mg at 2.94–3.52 Å, 1 Ga at 3.20 Å, 2 La at 3.33 Å
Mg ×1 at 0.6519 0.0000 0.8987; neighbours 1 Ga at 3.19 Å, 9 Mg at 3.20–3.52 Å, 2 La at 3.53 Å
Ga ×1 at 0.1096 0.0000 0.7958; neighbours 5 Mg at 2.90–3.20 Å, 2 La at 3.17 Å
Volume 192.1 Å³ per formula unit, formation energy -19 kcal/mol

### MgLa10Ga9O30
Space group P1 (No. 1), 50 atoms in the conventional cell
Cell: a = 7.765 Å, b = 9.424 Å, c = 9.481 Å, α = 80.94 °, β = 66.34 °, γ = 66.91 °
La ×1 at 0.0442 0.1049 0.8015; neighbours 12 O at 2.40–3.14 Å
La ×1 at 0.2489 0.5065 0.0027; neighbours 12 O at 2.39–3.12 Å
La ×1 at 0.5571 0.0992 0.7983; neighbours 12 O at 2.42–3.13 Å
La ×1 at 0.4572 0.9024 0.1895; neighbours 12 O at 2.38–3.23 Å
La ×1 at 0.7587 0.5010 0.0004; neighbours 12 O at 2.41–3.14 Å
La ×1 at 0.6441 0.2965 0.4002; neighbours 12 O at 2.38–3.15 Å
La ×1 at 0.9550 0.9043 0.1991; neighbours 12 O at 2.40–3.17 Å
La ×1 at 0.8431 0.7001 0.6026; neighbours 12 O at 2.42–3.16 Å
La ×1 at 0.1461 0.2948 0.3951; neighbours 12 O at 2.37–3.18 Å
La ×1 at 0.3486 0.6973 0.5973; neighbours 12 O at 2.39–3.17 Å
Mg ×1 at 0.9893 0.0041 0.5046; neighbours 6 O at 1.97–2.05 Å
Ga ×1 at 0.1978 0.3996 0.7002; neighbours 6 O at 1.95–2.01 Å
Ga ×1 at 0.3983 0.8006 0.8985; neighbours 6 O at 1.95–2.01 Å
Ga ×1 at 0.6988 0.4001 0.7006; neighbours 6 O at 1.91–1.99 Å
Ga ×1 at 0.5982 0.2023 0.0991; neighbours 6 O at 1.95–2.00 Å
Ga ×1 at 0.9053 0.7996 0.8983; neighbours 6 O at 1.91–2.00 Å
Ga ×1 at 0.8009 0.6010 0.3012; neighbours 6 O at 1.94–2.01 Å
Ga ×1 at 0.1007 0.2015 0.0988; neighbours 6 O at 1.94–1.98 Å
Ga ×1 at 0.3078 0.5957 0.2993; neighbours 6 O at 1.93–2.01 Å
Ga ×1 at 0.5034 0.9947 0.5001; neighbours 6 O at 1.90–2.00 Å
O ×1 at 0.9322 0.3994 0.7365; neighbours 2 Ga at 1.95–1.97 Å, 4 La at 2.46–3.10 Å
O ×1 at 0.2066 0.2679 0.8833; neighbours 2 Ga at 1.97 Å, 4 La at 2.42–3.14 Å
O ×1 at 0.0545 0.5824 0.8331; neighbours 2 Ga at 1.96 Å, 4 La at 2.47–3.06 Å
O ×1 at 0.5452 0.6151 0.7683; neighbours 2 Ga at 1.96 Å, 4 La at 2.50–3.09 Å
O ×1 at 0.1380 0.7889 0.9390; neighbours 2 Ga at 1.95 Å, 4 La at 2.47–3.07 Å
O ×1 at 0.3880 0.9271 0.7142; neighbours 2 Ga at 1.97 Å, 4 La at 2.40–3.16 Å
O ×1 at 0.4096 0.6704 0.0860; neighbours 2 Ga at 1.98–2.01 Å, 4 La at 2.41–3.17 Å
O ×1 at 0.6585 0.8099 0.8704; neighbours 2 Ga at 1.96–2.00 Å, 4 La at 2.51–2.91 Å
O ×1 at 0.2446 0.9849 0.0296; neighbours 2 Ga at 1.96 Å, 4 La at 2.50–2.99 Å
O ×1 at 0.7543 0.0157 0.9715; neighbours 2 Ga at 1.96–1.98 Å, 4 La at 2.51–2.98 Å
O ×1 at 0.3449 0.1825 0.1281; neighbours 2 Ga at 1.95 Å, 4 La at 2.49–3.01 Å
O ×1 at 0.5906 0.3301 0.9156; neighbours 2 Ga at 1.96–1.98 Å, 4 La at 2.39–3.14 Å
O ×1 at 0.6067 0.0717 0.2853; neighbours 2 Ga at 2.00 Å, 4 La at 2.40–3.18 Å
O ×1 at 0.8540 0.2206 0.0698; neighbours 2 Ga at 1.97 Å, 4 La at 2.50–2.96 Å
O ×1 at 0.4330 0.3832 0.2333; neighbours 2 Ga at 1.93–1.96 Å, 4 La at 2.51–3.07 Å
O ×1 at 0.9704 0.4189 0.1681; neighbours 2 Ga at 1.96–1.98 Å, 4 La at 2.47–3.10 Å
O ×1 at 0.5520 0.5748 0.3266; neighbours 2 Ga at 1.95 Å, 4 La at 2.50–3.08 Å
O ×1 at 0.7977 0.7268 0.1133; neighbours 2 Ga at 1.98 Å, 4 La at 2.38–3.12 Å
O ×1 at 0.8082 0.4732 0.4856; neighbours 2 Ga at 1.97–1.99 Å, 4 La at 2.37–3.17 Å
O ×1 at 0.0542 0.6299 0.2773; neighbours 2 Ga at 1.96–2.01 Å, 4 La at 2.47–3.08 Å
O ×1 at 0.6418 0.7814 0.4321; neighbours 2 Ga at 1.94 Å, 4 La at 2.52–3.04 Å
O ×1 at 0.1780 0.8158 0.3708; neighbours 1 Ga at 2.01 Å, 1 Mg at 2.02 Å, 4 La at 2.51–3.11 Å
O ×1 at 0.7311 0.9893 0.5332; neighbours 1 Ga at 1.90 Å, 1 Mg at 1.97 Å, 4 La at 2.49–3.00 Å
O ×1 at 0.9906 0.1331 0.3090; neighbours 1 Ga at 1.94 Å, 1 Mg at 2.05 Å, 4 La at 2.38–3.23 Å
O ×1 at 0.0039 0.8688 0.6915; neighbours 1 Ga at 1.91 Å, 1 Mg at 2.03 Å, 4 La at 2.39–3.12 Å
O ×1 at 0.2680 0.9984 0.4601; neighbours 1 Ga at 2.00 Å, 1 Mg at 2.01 Å, 4 La at 2.50–3.11 Å
O ×1 at 0.8486 0.1903 0.6342; neighbours 1 Ga at 1.91 Å, 1 Mg at 1.97 Å, 4 La at 2.46–3.05 Å
O ×1 at 0.3336 0.2107 0.5675; neighbours 2 Ga at 1.98–2.01 Å, 4 La at 2.45–3.13 Å
O ×1 at 0.1940 0.5314 0.5157; neighbours 2 Ga at 1.98 Å, 4 La at 2.42–3.15 Å
O ×1 at 0.4639 0.4009 0.6636; neighbours 2 Ga at 1.96–1.99 Å, 4 La at 2.46–3.08 Å
Volume 584.6 Å³ per formula unit, formation energy -3539 kcal/mol

### Sr2Mg4La14Ga12O45
Space group P1 (No. 1), 77 atoms in the conventional cell
Cell: a = 5.476 Å, b = 5.525 Å, c = 35.632 Å, α = 88.96 °, β = 86.04 °, γ = 60.33 °
Sr: neighbours 10 O at 2.48–3.23 Å
La: neighbours 9 to 12 O at 2.35–3.33 Å
Mg: neighbours 5 O at 1.89–2.12 Å
Ga: neighbours 5 to 6 O at 1.83–2.12 Å
O: neighbours 0 to 2 Mg at 1.89–2.12 Å, 0 to 2 Ga at 1.83–2.12 Å, 1 to 4 La at 2.35–3.33 Å, 0 to 2 Sr at 2.48–3.23 Å
Volume 934.4 Å³ per formula unit, formation energy -5499 kcal/mol